# Relaxed crystal structures (calculated, from a machine-learned potential, ±1.2 kcal/mol per atom)

FeCl4
Space group C2/m (No. 12), 10 atoms in the conventional cell
Cell: a = 7.155 Å, b = 9.232 Å, c = 3.478 Å, β = 93.65 °
Fe ×2 at 0.5000 0.0000 0.5000; neighbours 6 Cl at 2.15–2.56 Å
Cl ×4 at 0.5000 0.7671 0.5000; neighbours 1 Fe at 2.15 Å
Cl ×4 at 0.7335 0.0000 0.9727; neighbours 2 Fe at 2.27–2.56 Å
Volume 114.6 Å³ per formula unit, formation energy -73 kcal/mol

---

K2FeH2Cl5O
Space group Pnma (No. 62), 44 atoms in the conventional cell
Cell: a = 13.393 Å, b = 9.508 Å, c = 7.027 Å
K ×8 at 0.6467 0.4973 0.6427; neighbours 10 Cl at 3.22–3.89 Å
Fe ×4 at 0.8869 0.2500 0.6967; neighbours 1 O at 2.06 Å, 5 Cl at 2.32–2.40 Å
H ×8 at 0.4637 0.6674 0.9600; neighbours 1 O at 0.97 Å
Cl ×4 at 0.7845 0.2500 0.4222; neighbours 1 Fe at 2.37 Å, 4 K at 3.24–3.37 Å
Cl ×4 at 0.7474 0.2500 0.8932; neighbours 1 Fe at 2.32 Å, 4 K at 3.23–3.30 Å
Cl ×4 at 0.9932 0.2500 0.9713; neighbours 1 Fe at 2.40 Å, 4 K at 3.22–3.28 Å
Cl ×8 at 0.8967 0.4983 0.6899; neighbours 1 Fe at 2.37 Å, 4 K at 3.24–3.89 Å
O ×4 at 0.5123 0.2500 0.9723; neighbours 2 H at 0.97 Å, 1 Fe at 2.06 Å
Volume 223.7 Å³ per formula unit, formation energy -396 kcal/mol

---

FeHN2Cl5
Space group P1 (No. 1), 36 atoms in the conventional cell
Cell: a = 6.847 Å, b = 7.341 Å, c = 17.437 Å, α = 96.13 °, β = 98.51 °, γ = 97.35 °
Fe ×1 at 0.5293 0.1367 0.8916; neighbours 1 N at 2.00 Å, 4 Cl at 2.15–3.04 Å
Fe ×1 at 0.5750 0.8636 0.1313; neighbours 1 N at 1.99 Å, 4 Cl at 2.16–3.03 Å
Fe ×1 at 0.9427 0.6498 0.6328; neighbours 1 N at 2.01 Å, 4 Cl at 2.16–3.04 Å
Fe ×1 at 0.1965 0.3435 0.3708; neighbours 1 N at 2.00 Å, 4 Cl at 2.16–3.04 Å
H ×1 at 0.9129 0.4612 0.9130; neighbours 1 Cl at 1.29 Å
H ×1 at 0.9662 0.6219 0.1144; neighbours 1 Cl at 1.29 Å
H ×1 at 0.5371 0.9635 0.5378; neighbours 1 Cl at 1.29 Å
H ×1 at 0.8099 0.9523 0.4520; neighbours 1 Cl at 1.29 Å
N ×1 at 0.8676 0.1768 0.6331; neighbours 1 Cl at 1.53 Å
N ×1 at 0.3612 0.5934 0.3861; neighbours 1 Cl at 1.51 Å, 1 Fe at 2.00 Å
N ×1 at 0.5153 0.7444 0.7582; neighbours 1 Cl at 1.53 Å
N ×1 at 0.0433 0.7671 0.3375; neighbours 1 Cl at 1.53 Å
N ×1 at 0.4366 0.2921 0.1050; neighbours 1 Cl at 1.53 Å
N ×1 at 0.1502 0.4832 0.6536; neighbours 1 Cl at 1.51 Å, 1 Fe at 2.01 Å
N ×1 at 0.7347 0.1123 0.1683; neighbours 1 Cl at 1.51 Å, 1 Fe at 1.99 Å
N ×1 at 0.4178 0.8748 0.8985; neighbours 1 Cl at 1.51 Å, 1 Fe at 2.00 Å
Cl ×1 at 0.7973 0.2064 0.9792; neighbours 1 Fe at 2.17 Å
Cl ×1 at 0.3052 0.9670 0.0818; neighbours 1 Fe at 2.18 Å
Cl ×1 at 0.6884 0.4368 0.6320; neighbours 1 Fe at 2.18 Å
Cl ×1 at 0.2346 0.2240 0.4798; neighbours 1 Fe at 2.17 Å
Cl ×1 at 0.9143 0.5795 0.8635; neighbours 1 H at 1.29 Å
Cl ×1 at 0.0919 0.5298 0.1500; neighbours 1 H at 1.29 Å
Cl ×1 at 0.4772 0.8473 0.5826; neighbours 1 H at 1.29 Å
Cl ×1 at 0.7109 0.7220 0.0414; neighbours 1 Fe at 2.18 Å
Cl ×1 at 0.3015 0.1817 0.2783; neighbours 1 Fe at 2.16 Å
Cl ×1 at 0.2981 0.3070 0.9011; neighbours 1 Fe at 2.15 Å
Cl ×1 at 0.6919 0.0673 0.4305; neighbours 1 H at 1.29 Å
Cl ×1 at 0.9566 0.7266 0.5168; neighbours 1 Fe at 2.17 Å
Cl ×1 at 0.4301 0.7253 0.8336; neighbours 2 N at 1.51–1.53 Å, 1 Fe at 3.04 Å
Cl ×1 at 0.6424 0.2827 0.1508; neighbours 2 N at 1.51–1.53 Å, 1 Fe at 3.03 Å
Cl ×1 at 0.0816 0.2778 0.6509; neighbours 2 N at 1.51 Å, 1 Fe at 3.04 Å
Cl ×1 at 0.2634 0.7596 0.3666; neighbours 2 N at 1.51–1.53 Å, 1 Fe at 3.04 Å
Cl ×1 at 0.5998 0.0903 0.7739; neighbours 1 Fe at 2.18 Å
Cl ×1 at 0.5840 0.7289 0.2356; neighbours 1 Fe at 2.16 Å
Cl ×1 at 0.0240 0.8655 0.7314; neighbours 1 Fe at 2.16 Å
Cl ×1 at 0.9108 0.4376 0.3361; neighbours 1 Fe at 2.18 Å
Volume 213.2 Å³ per formula unit, formation energy 57 kcal/mol

---

Fe2H10Cl6O5
Space group Pbcm (No. 57), 92 atoms in the conventional cell
Cell: a = 6.096 Å, b = 12.586 Å, c = 16.700 Å
Fe ×4 at 0.5674 0.2500 0.5000; neighbours 4 O at 2.03–2.10 Å, 2 Cl at 2.26 Å
Fe ×4 at 0.0310 0.0198 0.2500; neighbours 4 Cl at 2.18–2.21 Å
H ×8 at 0.9809 0.3419 0.5357; neighbours 1 O at 0.98 Å
H ×8 at 0.5394 0.3055 0.3421; neighbours 1 O at 0.98 Å
H ×8 at 0.2099 0.5831 0.4387; neighbours 1 O at 0.97 Å
H ×4 at 0.2767 0.2834 0.2500; neighbours 1 O at 0.97 Å
H ×4 at 0.4355 0.1893 0.2500; neighbours 1 O at 0.97 Å
H ×8 at 0.7276 0.3716 0.3853; neighbours 1 O at 0.97 Å
Cl ×8 at 0.0896 0.4358 0.3576; neighbours 1 Fe at 2.21 Å
Cl ×8 at 0.3312 0.3661 0.5568; neighbours 1 Fe at 2.26 Å
Cl ×4 at 0.3897 0.0107 0.2500; neighbours 1 Fe at 2.19 Å
Cl ×4 at 0.0806 0.6845 0.2500; neighbours 1 Fe at 2.18 Å
O ×8 at 0.1765 0.6452 0.4706; neighbours 2 H at 0.97 Å, 1 Fe at 2.10 Å
O ×4 at 0.4316 0.2665 0.2500; neighbours 2 H at 0.97 Å
O ×8 at 0.6009 0.1731 0.6059; neighbours 2 H at 0.97–0.98 Å, 1 Fe at 2.03 Å
Volume 320.3 Å³ per formula unit, formation energy -594 kcal/mol